## Relaxed crystal structure (calculated, from a machine-learned potential, ±0.05 eV per atom)

### Er6Cu16Al7
Space group Fm-3m (No. 225), 116 atoms in the conventional cell
Cell: a = 12.199 Å
Er ×24; neighbours 8 Cu at 2.93–3.02 Å, 5 Al at 3.09–3.53 Å, 4 Er at 3.64 Å
Al ×4; neighbours 8 Cu at 2.56 Å, 6 Er at 3.53 Å
Al ×24; neighbours 8 Cu at 2.49–2.67 Å, 4 Er at 3.09 Å
Cu ×32; neighbours 4 Al at 2.56–2.67 Å, 6 Cu at 2.66–2.96 Å, 3 Er at 2.93 Å
Cu ×32; neighbours 3 Al at 2.49 Å, 6 Cu at 2.65 Å, 3 Er at 3.02 Å
Volume 453.9 Å³ per formula unit, formation energy -11.19 eV per formula unit
Same arrangement of atoms: Nb6Fe16Si7, Sc6Ni16Ge7, Zr6Cu16Al7, Zr6Fe16Si7